## Crystal structures (computed, machine-learned potential, ±1.5 kcal/mol per atom)

### Nd3Th
Space group I4/mmm (No. 139), 8 atoms in the conventional cell
Cell: a = 5.061 Å, c = 10.127 Å
Nd ×4 at 0.0000 0.5000 0.2500; neighbours 8 Nd at 3.58 Å, 4 Th at 3.58 Å
Nd ×2 at 0.0000 0.0000 0.5000; neighbours 6 Th at 3.58–5.06 Å, 8 Nd at 3.58 Å
Th ×2 at 0.5000 0.5000 0.5000; neighbours 14 Nd at 3.58–5.06 Å, 4 Th at 5.06 Å
Volume 129.7 Å³ per formula unit, formation energy 2 kcal/mol

---

### TlAs
Space group F-43m (No. 216), 8 atoms in the conventional cell
Cell: a = 6.157 Å
Tl ×4 at 0.5000 0.0000 0.0000; neighbours 4 As at 2.67 Å
As ×4 at 0.2500 0.2500 0.2500; neighbours 4 Tl at 2.67 Å
Volume 58.4 Å³ per formula unit, formation energy 5 kcal/mol